# Crystal structures (computed, machine-learned potential, ±0.05 eV/atom)

Tm6Mn4Al43
Space group P6_3/mcm (No. 193), 106 atoms in the conventional cell
Cell: a = 10.802 Å, c = 17.452 Å
Tm ×12 at 0.0000 0.4672 0.0953; neighbours 15 Al at 3.02–3.39 Å, 1 Tm at 3.40 Å, 1 Mn at 3.44 Å
Mn ×2 at 0.0000 0.0000 0.0000; neighbours 12 Al at 2.62–2.77 Å
Mn ×6 at 0.0000 0.2698 0.2500; neighbours 10 Al at 2.53–2.65 Å, 2 Tm at 3.44 Å
Al ×12 at 0.5973 0.4518 0.2500; neighbours 1 Mn at 2.61 Å, 7 Al at 2.72–2.79 Å, 2 Tm at 3.02 Å
Al ×12 at 0.0000 0.8450 0.6159; neighbours 2 Mn at 2.62–2.65 Å, 9 Al at 2.68–2.90 Å, 1 Tm at 3.39 Å
Al ×12 at 0.4937 0.2469 0.0000; neighbours 6 Al at 2.69–2.80 Å, 4 Tm at 3.03–3.34 Å
Al ×6 at 0.0000 0.8553 0.2500; neighbours 2 Mn at 2.53 Å, 10 Al at 2.71–2.85 Å
Al ×8 at 0.6667 0.3333 0.1270; neighbours 9 Al at 2.69–2.79 Å, 3 Tm at 3.19 Å
Al ×12 at 0.0000 0.7482 0.0300; neighbours 9 Al at 2.69–2.92 Å, 1 Mn at 2.77 Å, 2 Tm at 3.19–3.24 Å
Al ×24 at 0.3912 0.2335 0.1645; neighbours 1 Mn at 2.65 Å, 8 Al at 2.68–2.98 Å, 2 Tm at 3.05–3.25 Å
Volume 881.8 Å³ per formula unit, formation energy -0.279 eV/atom
Same arrangement of atoms: Tm6Cr4Al43, Nd6Cr4Al43, Y6Cr4Al43, Dy6Cr4Al43

---

MnIr2Al
Space group Fm-3m (No. 225), 16 atoms in the conventional cell
Cell: a = 6.014 Å
Mn ×4 at 0.5000 0.0000 0.5000; neighbours 8 Ir at 2.60 Å, 6 Al at 3.01 Å
Al ×4 at 0.5000 0.0000 0.0000; neighbours 8 Ir at 2.60 Å, 6 Mn at 3.01 Å
Ir ×8 at 0.7500 0.2500 0.7500; neighbours 4 Al at 2.60 Å, 4 Mn at 2.60 Å, 6 Ir at 3.01 Å
Volume 54.4 Å³ per formula unit, formation energy -0.632 eV/atom
Same arrangement of atoms: LiPd2Ga, Zr2FeCo, Pd2AuTl, HoErPd2

---

NaFeAsO4F
Space group C2/c (No. 15), 32 atoms in the conventional cell
Cell: a = 6.684 Å, b = 8.693 Å, c = 7.301 Å, β = 115.79 °
Na ×4 at 0.5000 0.8330 0.2500; neighbours 1 F at 2.21 Å, 6 O at 2.38–2.74 Å
Fe ×4 at 0.0000 0.0000 0.0000; neighbours 2 F at 1.95 Å, 4 O at 1.97–2.00 Å
As ×4 at 0.5000 0.1861 0.2500; neighbours 4 O at 1.68 Å
O ×8 at 0.3896 0.2944 0.3743; neighbours 1 As at 1.68 Å, 1 Fe at 2.00 Å, 2 Na at 2.38–2.74 Å
O ×8 at 0.3091 0.0673 0.0829; neighbours 1 As at 1.68 Å, 1 Fe at 1.97 Å, 1 Na at 2.43 Å
F ×4 at 0.5000 0.5789 0.2500; neighbours 2 Fe at 1.95 Å, 1 Na at 2.21 Å
Volume 95.5 Å³ per formula unit, formation energy -1.980 eV/atom

---

NiCrO4
Space group Cmcm (No. 63), 24 atoms in the conventional cell
Cell: a = 5.457 Å, b = 8.198 Å, c = 6.121 Å
Cr ×4 at 0.0000 0.8600 0.2500; neighbours 4 O at 1.61–1.70 Å
Ni ×4 at 0.0000 0.5000 0.5000; neighbours 6 O at 2.02 Å
O ×8 at 0.7435 0.0221 0.7500; neighbours 1 Cr at 1.70 Å, 2 Ni at 2.03 Å
O ×8 at 0.0000 0.2546 0.9646; neighbours 1 Cr at 1.61 Å, 1 Ni at 2.02 Å
Volume 68.5 Å³ per formula unit, formation energy -1.556 eV/atom


# Crystal structures (±1.2 kcal/mol per atom)

CeNi4Al
Space group Cmmm (No. 65), 12 atoms in the conventional cell
Cell: a = 5.046 Å, b = 8.385 Å, c = 4.063 Å
Ce ×2 at 0.0000 0.0000 0.5000; neighbours 14 Ni at 2.77–3.18 Å, 4 Al at 3.24 Å, 8 Ce at 4.06–5.05 Å
Al ×2 at 0.5000 0.0000 0.0000; neighbours 8 Ni at 2.45–2.48 Å, 4 Ce at 3.24 Å
Ni ×4 at 0.5000 0.8309 0.5000; neighbours 2 Al at 2.48 Å, 7 Ni at 2.49–2.86 Å, 3 Ce at 2.77–2.89 Å
Ni ×4 at 0.2500 0.7500 0.0000; neighbours 2 Al at 2.45 Å, 6 Ni at 2.49–2.52 Å, 4 Ce at 3.18 Å
Volume 85.9 Å³ per formula unit, formation energy -71 kcal/mol

Co3Se
Space group Pm-3m (No. 221), 4 atoms in the conventional cell
Cell: a = 3.647 Å
Co ×3 at 0.5000 0.0000 0.5000; neighbours 8 Co at 2.58 Å, 4 Se at 2.58 Å
Se ×1 at 0.0000 0.0000 0.0000; neighbours 12 Co at 2.58 Å
Volume 48.5 Å³ per formula unit, formation energy 19 kcal/mol

CsAuCl3
Space group Pm-3m (No. 221), 5 atoms in the conventional cell
Cell: a = 5.074 Å
Cs ×1 at 0.5000 0.5000 0.5000; neighbours 12 Cl at 3.59 Å
Au ×1 at 0.0000 0.0000 0.0000; neighbours 6 Cl at 2.54 Å
Cl ×3 at 0.0000 0.0000 0.5000; neighbours 2 Au at 2.54 Å, 4 Cs at 3.59 Å
Volume 130.6 Å³ per formula unit, formation energy -130 kcal/mol